# Crystal structure (calculated, ±0.03 eV per atom)

Cr2Si3O12
Space group Ia-3d (No. 230), 136 atoms in the conventional cell
Cell: a = 11.412 Å
Cr ×16 at 0.7500 0.2500 0.2500; neighbours 6 O at 1.83 Å
Si ×24 at 0.2500 0.6250 0.5000; neighbours 4 O at 1.63 Å
O ×96 at 0.8532 0.5397 0.0496; neighbours 1 Si at 1.63 Å, 1 Cr at 1.83 Å
Volume 185.8 Å³ per formula unit, formation energy -32.93 eV per formula unit
Same arrangement of atoms: Ge3Te2O12, Si3Te2O12, Mo2Si3O12, W2Si3O12

* * *

# Crystal structure (±0.03 eV/atom)

### CrSi2O6
Space group P-1 (No. 2), 18 atoms in the conventional cell
Cell: a = 5.260 Å, b = 6.285 Å, c = 6.438 Å, α = 84.35 °, β = 74.54 °, γ = 75.33 °
Cr ×2; neighbours 6 O at 1.76–2.07 Å
Si ×2; neighbours 4 O at 1.59–1.64 Å
Si ×2; neighbours 4 O at 1.59–1.67 Å
O ×2; neighbours 2 Si at 1.59 Å
O ×2; neighbours 1 Si at 1.64 Å, 1 Cr at 1.76 Å
O ×2; neighbours 1 Si at 1.67 Å, 2 Cr at 1.86–2.07 Å
O ×2; neighbours 1 Si at 1.59 Å, 1 Cr at 1.85 Å
O ×2; neighbours 1 Si at 1.64 Å, 2 Cr at 1.98–2.02 Å
O ×2; neighbours 2 Si at 1.59 Å
Volume 99.2 Å³ per formula unit, formation energy -2.678 eV/atom